## Crystal structures (computed, ±1.2 kcal/mol per atom)

### K2SnH12N6
Space group R-3 (No. 148), 63 atoms in the conventional cell
Cell: a = 6.235 Å, c = 19.900 Å
K ×6 at 0.6667 0.3333 0.1553; neighbours 6 N at 2.83–2.91 Å
Sn ×3 at 0.6667 0.3333 0.3333; neighbours 6 N at 2.18 Å
H ×18 at 0.4774 0.9269 0.2582; neighbours 1 N at 1.02 Å
H ×18 at 0.7180 0.9521 0.2952; neighbours 1 N at 1.02 Å
N ×18 at 0.6593 0.0505 0.2676; neighbours 2 H at 1.02 Å, 1 Sn at 2.18 Å, 2 K at 2.83–2.91 Å
Volume 223.3 Å³ per formula unit, formation energy -153 kcal/mol

### KYH8N4
Space group C2/c (No. 15), 56 atoms in the conventional cell
Cell: a = 7.181 Å, b = 16.494 Å, c = 5.923 Å, β = 120.62 °
K ×4 at 0.5000 0.1950 0.7500; neighbours 6 N at 2.85–3.14 Å
Y ×4 at 0.0000 0.0658 0.2500; neighbours 6 N at 2.35–2.48 Å
H ×8 at 0.6318 0.0233 0.7028; neighbours 1 N at 1.02 Å
H ×8 at 0.6382 0.1483 0.2583; neighbours 1 N at 1.02 Å
H ×8 at 0.7835 0.0846 0.6518; neighbours 1 N at 1.02 Å
H ×8 at 0.6498 0.3052 0.5294; neighbours 1 N at 1.02 Å
N ×8 at 0.7873 0.1655 0.2950; neighbours 2 H at 1.02 Å, 1 Y at 2.35 Å, 2 K at 2.85 Å
N ×8 at 0.7850 0.0457 0.7868; neighbours 2 H at 1.02 Å, 2 Y at 2.39–2.48 Å, 1 K at 3.14 Å
Volume 150.9 Å³ per formula unit, formation energy -187 kcal/mol

### K2ZrH12N6
Space group R-3c (No. 167), 126 atoms in the conventional cell
Cell: a = 6.466 Å, c = 32.353 Å
K ×12 at 0.3333 0.6667 0.2975; neighbours 12 N at 2.98–3.51 Å
Zr ×6 at 0.6667 0.3333 0.0833; neighbours 6 N at 2.20 Å
H ×36 at 0.7870 0.9828 0.0502; neighbours 1 N at 1.02 Å
H ×36 at 0.9010 0.2132 0.0202; neighbours 1 N at 1.02 Å
N ×36 at 0.7823 0.1341 0.0436; neighbours 2 H at 1.02 Å, 1 Zr at 2.20 Å, 4 K at 2.98–3.51 Å
Volume 195.2 Å³ per formula unit, formation energy -236 kcal/mol

### KNa3H4
Space group Pm-3m (No. 221), 8 atoms in the conventional cell
Cell: a = 5.062 Å
K ×1 at 0.0000 0.0000 0.0000; neighbours 6 H at 2.53 Å
Na ×3 at 0.5000 0.5000 0.0000; neighbours 6 H at 2.53 Å
H ×1 at 0.5000 0.5000 0.5000; neighbours 6 Na at 2.53 Å
H ×3 at 0.0000 0.0000 0.5000; neighbours 4 Na at 2.53 Å, 2 K at 2.53 Å
Volume 129.7 Å³ per formula unit, formation energy -42 kcal/mol
Same arrangement of atoms: Mg3HfO4, Pd3ScH4, Mg3ZrO4, Ba3CaO4

### KNaH2
Space group P4/mmm (No. 123), 4 atoms in the conventional cell
Cell: a = 3.728 Å, c = 5.270 Å
K ×1 at 0.0000 0.0000 0.0000; neighbours 6 H at 2.64 Å
Na ×1 at 0.5000 0.5000 0.5000; neighbours 6 H at 2.64 Å
H ×1 at 0.5000 0.5000 0.0000; neighbours 2 Na at 2.64 Å, 4 K at 2.64 Å
H ×1 at 0.0000 0.0000 0.5000; neighbours 2 K at 2.64 Å, 4 Na at 2.64 Å
Volume 73.2 Å³ per formula unit, formation energy -20 kcal/mol
Same arrangement of atoms: Ce2TeSe, CdNiO2, Sm2SbS, CeUN2

### K3NaH4P4O14
Space group P-1 (No. 2), 52 atoms in the conventional cell
Cell: a = 7.322 Å, b = 9.275 Å, c = 10.955 Å, α = 97.27 °, β = 95.05 °, γ = 111.98 °
K ×2 at 0.5772 0.7326 0.5008; neighbours 7 O at 2.66–2.94 Å
K ×2 at 0.8089 0.2907 0.9625; neighbours 7 O at 2.65–2.95 Å
K ×2 at 0.1290 0.0202 0.7997; neighbours 9 O at 2.71–3.43 Å
Na ×1 at 0.0000 0.5000 0.5000; neighbours 6 O at 2.35–2.51 Å
Na ×1 at 0.5000 0.5000 0.0000; neighbours 6 O at 2.30–2.39 Å
P ×2 at 0.8455 0.6041 0.2337; neighbours 4 O at 1.49–1.59 Å
P ×2 at 0.2315 0.3913 0.2546; neighbours 4 O at 1.48–1.61 Å
P ×2 at 0.2027 0.8492 0.3951; neighbours 4 O at 1.48–1.64 Å
P ×2 at 0.3688 0.1522 0.1265; neighbours 4 O at 1.48–1.62 Å
H ×2 at 0.9026 0.3979 0.2555; neighbours 1 O at 1.01 Å
H ×2 at 0.4889 0.5921 0.2295; neighbours 1 O at 1.01 Å
H ×2 at 0.4561 0.9738 0.3072; neighbours 1 O at 0.97 Å
H ×2 at 0.6438 0.2211 0.2519; neighbours 1 O at 0.97 Å
O ×2 at 0.8189 0.5610 0.0962; neighbours 1 P at 1.49 Å, 1 Na at 2.30 Å, 2 K at 2.71–2.73 Å
O ×2 at 0.2629 0.4507 0.3902; neighbours 1 P at 1.48 Å, 1 Na at 2.51 Å, 2 K at 2.73–2.79 Å
O ×2 at 0.8227 0.4538 0.2966; neighbours 1 H at 1.01 Å, 1 P at 1.59 Å, 1 Na at 2.38 Å
O ×2 at 0.3522 0.5257 0.1829; neighbours 1 H at 1.01 Å, 1 P at 1.58 Å, 1 Na at 2.39 Å, 1 K at 2.95 Å
O ×2 at 0.7159 0.6795 0.2883; neighbours 1 P at 1.50 Å, 2 K at 2.68–2.91 Å
O ×2 at 0.0213 0.3135 0.1887; neighbours 1 P at 1.50 Å, 2 K at 2.75–2.89 Å
O ×2 at 0.0737 0.7169 0.2731; neighbours 2 P at 1.59–1.64 Å, 2 K at 2.79–3.43 Å
O ×2 at 0.3329 0.2649 0.2384; neighbours 2 P at 1.61 Å, 2 K at 2.87–3.37 Å
O ×2 at 0.1953 0.7676 0.5038; neighbours 1 P at 1.48 Å, 1 Na at 2.35 Å, 1 K at 2.94 Å
O ×2 at 0.4426 0.2415 0.0255; neighbours 1 P at 1.48 Å, 1 Na at 2.33 Å, 2 K at 2.71–3.13 Å
O ×2 at 0.4193 0.8884 0.3552; neighbours 1 H at 0.97 Å, 1 P at 1.60 Å, 1 K at 2.74 Å
O ×2 at 0.5461 0.1224 0.2046; neighbours 1 H at 0.97 Å, 1 P at 1.62 Å, 1 K at 3.13 Å
O ×2 at 0.1476 0.9869 0.3941; neighbours 1 P at 1.48 Å, 2 K at 2.66–2.78 Å
O ×2 at 0.1982 0.9982 0.0939; neighbours 1 P at 1.48 Å, 3 K at 2.65–3.26 Å
Volume 338.4 Å³ per formula unit, formation energy -1331 kcal/mol

### K5NaH3P3O12
Space group Pna2_1 (No. 33), 96 atoms in the conventional cell
Cell: a = 22.317 Å, b = 9.925 Å, c = 5.780 Å
K ×4 at 0.5499 0.0982 0.7493; neighbours 11 O at 2.79–3.30 Å
K ×4 at 0.9077 0.1203 0.7454; neighbours 10 O at 2.85–3.26 Å
K ×4 at 0.6674 0.8516 0.7485; neighbours 9 O at 2.59–3.21 Å
K ×4 at 0.8430 0.7667 0.7728; neighbours 8 O at 2.62–3.20 Å
K ×4 at 0.7202 0.4973 0.8050; neighbours 10 O at 2.71–3.30 Å
Na ×4 at 0.5141 0.7532 0.7544; neighbours 6 O at 2.33–2.52 Å
P ×4 at 0.9132 0.4480 0.7498; neighbours 4 O at 1.51–1.62 Å
P ×4 at 0.5750 0.4277 0.7468; neighbours 4 O at 1.51–1.62 Å
P ×4 at 0.7592 0.1416 0.7995; neighbours 4 O at 1.51–1.63 Å
H ×4 at 0.8232 0.3638 0.7081; neighbours 1 O at 1.00 Å
H ×4 at 0.5016 0.4855 0.9774; neighbours 1 O at 1.01 Å
H ×4 at 0.6673 0.2024 0.7378; neighbours 1 O at 0.99 Å
O ×4 at 0.8409 0.4543 0.7456; neighbours 1 H at 1.00 Å, 1 P at 1.62 Å, 4 K at 2.75–3.11 Å
O ×4 at 0.9335 0.5936 0.7538; neighbours 1 P at 1.51 Å, 1 Na at 2.36 Å, 4 K at 2.65–3.22 Å
O ×4 at 0.9326 0.3735 0.5322; neighbours 1 P at 1.52 Å, 1 Na at 2.33 Å, 4 K at 2.78–2.92 Å
O ×4 at 0.9315 0.3712 0.9666; neighbours 1 P at 1.52 Å, 1 Na at 2.37 Å, 4 K at 2.75–2.94 Å
O ×4 at 0.5282 0.4045 0.9569; neighbours 1 H at 1.01 Å, 1 P at 1.62 Å, 1 Na at 2.51 Å, 3 K at 2.96–3.30 Å
O ×4 at 0.5939 0.5740 0.7547; neighbours 1 P at 1.51 Å, 1 Na at 2.52 Å, 4 K at 2.87–3.21 Å
O ×4 at 0.6249 0.3283 0.7985; neighbours 1 P at 1.52 Å, 4 K at 2.71–3.18 Å
O ×4 at 0.5419 0.3920 0.5228; neighbours 1 P at 1.53 Å, 1 Na at 2.46 Å, 4 K at 2.99–3.26 Å
O ×4 at 0.6920 0.1232 0.6964; neighbours 1 H at 0.99 Å, 1 P at 1.63 Å, 4 K at 2.77–3.24 Å
O ×4 at 0.7845 0.0003 0.8087; neighbours 1 P at 1.51 Å, 5 K at 2.67–3.02 Å
O ×4 at 0.7934 0.2280 0.6243; neighbours 1 P at 1.53 Å, 4 K at 2.64–3.30 Å
O ×4 at 0.7531 0.2111 0.0303; neighbours 1 P at 1.51 Å, 4 K at 2.59–3.21 Å
Volume 320.1 Å³ per formula unit, formation energy -1280 kcal/mol

### KNaH2P2O7
Space group P-1 (No. 2), 52 atoms in the conventional cell
Cell: a = 7.824 Å, b = 7.847 Å, c = 11.220 Å, α = 106.82 °, β = 95.64 °, γ = 90.08 °
K ×2 at 0.2268 0.6426 0.4369; neighbours 9 O at 2.70–3.55 Å
K ×2 at 0.3405 0.7654 0.0621; neighbours 9 O at 2.70–3.48 Å
Na ×2 at 0.6665 0.8530 0.4210; neighbours 6 O at 2.36–2.52 Å
Na ×2 at 0.1229 0.2098 0.0769; neighbours 6 O at 2.35–2.49 Å
P ×2 at 0.4461 0.1593 0.2916; neighbours 4 O at 1.48–1.61 Å
P ×2 at 0.7824 0.0669 0.2100; neighbours 4 O at 1.48–1.61 Å
P ×2 at 0.8543 0.4479 0.2884; neighbours 4 O at 1.48–1.62 Å
P ×2 at 0.4915 0.4732 0.2082; neighbours 4 O at 1.48–1.62 Å
H ×2 at 0.1872 0.9993 0.3450; neighbours 1 O at 0.97 Å
H ×2 at 0.0198 0.9594 0.3893; neighbours 1 O at 0.97 Å
H ×2 at 0.0144 0.5880 0.1171; neighbours 1 O at 0.97 Å
H ×2 at 0.9562 0.7775 0.1576; neighbours 1 O at 0.97 Å
O ×2 at 0.5763 0.0787 0.1879; neighbours 2 P at 1.61 Å, 2 K at 2.98–3.48 Å
O ×2 at 0.8327 0.2552 0.3118; neighbours 2 P at 1.60 Å, 1 K at 2.79 Å
O ×2 at 0.6920 0.4425 0.1874; neighbours 2 P at 1.61 Å, 1 K at 2.79 Å
O ×2 at 0.4667 0.3702 0.3114; neighbours 2 P at 1.61 Å, 2 K at 2.98–3.55 Å
O ×2 at 0.2728 0.0923 0.2299; neighbours 1 P at 1.48 Å, 1 Na at 2.39 Å, 1 K at 2.80 Å
O ×2 at 0.5087 0.1294 0.4127; neighbours 1 P at 1.48 Å, 2 Na at 2.39–2.52 Å, 1 K at 2.81 Å
O ×2 at 0.8483 0.0579 0.0891; neighbours 1 P at 1.48 Å, 2 Na at 2.40–2.49 Å, 1 K at 2.80 Å
O ×2 at 0.8243 0.9271 0.2722; neighbours 1 P at 1.48 Å, 1 Na at 2.37 Å
O ×2 at 0.8341 0.5820 0.4092; neighbours 1 P at 1.48 Å, 1 Na at 2.48 Å, 2 K at 2.87–3.08 Å
O ×2 at 0.0113 0.4494 0.2249; neighbours 1 P at 1.48 Å, 1 Na at 2.35 Å, 1 K at 2.81 Å
O ×2 at 0.4645 0.6634 0.2709; neighbours 1 P at 1.48 Å, 1 Na at 2.36 Å, 2 K at 2.78–2.79 Å
O ×2 at 0.3931 0.3806 0.0872; neighbours 1 P at 1.48 Å, 1 Na at 2.48 Å, 2 K at 2.84–3.14 Å
O ×2 at 0.1425 0.9661 0.4134; neighbours 2 H at 0.97 Å, 1 Na at 2.37 Å, 1 K at 2.70 Å
O ×2 at 0.0117 0.6958 0.0912; neighbours 2 H at 0.97 Å, 1 Na at 2.37 Å, 1 K at 2.70 Å
Volume 164.0 Å³ per formula unit, formation energy -667 kcal/mol